# Crystal structure (computed, ±0.7 kcal/mol per atom)

### TlCaHfF7
Space group Cmcm (No. 63), 40 atoms in the conventional cell
Cell: a = 6.850 Å, b = 11.089 Å, c = 8.480 Å
Ca ×4 at 0.5000 0.1900 0.7500; neighbours 7 F at 2.24–2.33 Å
Hf ×4 at 0.5000 0.8055 0.7500; neighbours 7 F at 2.00–2.09 Å
Tl ×4 at 0.5000 0.5000 0.5000; neighbours 8 F at 2.96–3.01 Å
F ×8 at 0.7924 0.8569 0.7500; neighbours 1 Hf at 2.08 Å, 1 Ca at 2.33 Å, 2 Tl at 3.01 Å
F ×4 at 0.5000 0.9879 0.7500; neighbours 1 Hf at 2.02 Å, 1 Ca at 2.24 Å
F ×8 at 0.5000 0.7969 0.5140; neighbours 1 Hf at 2.00 Å, 1 Ca at 2.24 Å
F ×8 at 0.1747 0.1512 0.7500; neighbours 1 Hf at 2.09 Å, 1 Ca at 2.27 Å, 2 Tl at 2.96 Å
Volume 161.0 Å³ per formula unit, formation energy -849 kcal/mol


# Crystal structure (±0.03 eV/atom)

LiFe2OF3
Space group P2_1 (No. 4), 28 atoms in the conventional cell
Cell: a = 6.030 Å, b = 8.414 Å, c = 6.146 Å, β = 90.14 °
Li ×2 at 0.2451 0.9973 1.0000
Li ×2 at 0.0014 0.7500 0.7499
Fe ×2 at 0.4994 0.7496 0.7444
Fe ×2 at 0.2356 0.3566 0.7223
Fe ×2 at 0.2330 0.6444 0.2805
Fe ×2 at 0.2452 0.0011 0.5004
O ×2 at 0.2568 0.7701 0.5313
O ×2 at 0.2439 0.2295 0.4751
F ×2 at 0.4890 0.0061 0.7713
F ×2 at 0.4851 0.9940 0.2294
F ×2 at 0.2612 0.2427 0.0174
F ×2 at 0.2480 0.7590 0.9897
F ×2 at 0.0110 0.9947 0.7723
F ×2 at 0.0104 0.0049 0.2277
Volume 78.0 Å³ per formula unit, formation energy -2.273 eV/atom